Relaxed crystal structure (computed, ±0.07 eV per atom)

### Mn23Th6H44
Space group Fm-3m (No. 225), 292 atoms in the conventional cell
Cell: a = 13.390 Å
Th ×24 at 0.7960 0.0000 0.0000; neighbours 16 H at 2.23–2.81 Å
Mn ×32 at 0.1281 0.1281 0.6281; neighbours 3 H at 1.81 Å, 3 Mn at 2.72 Å
Mn ×32 at 0.3134 0.3134 0.8134; neighbours 3 H at 1.68 Å, 9 Mn at 2.40–2.77 Å
Mn ×4 at 0.5000 0.5000 0.5000
Mn ×24 at 0.0000 0.2500 0.7500; neighbours 6 H at 1.67–1.74 Å, 4 Mn at 2.77 Å
H ×48 at 0.0000 0.6583 0.1583; neighbours 3 Mn at 1.74–1.81 Å, 2 Th at 2.81 Å
H ×96 at 0.1737 0.1737 0.9372; neighbours 2 Mn at 1.67 Å, 2 Th at 2.51 Å
H ×32 at 0.9324 0.9324 0.9324; neighbours 3 Th at 2.23 Å
Volume 600.2 Å³ per formula unit, formation energy -6.62 eV per formula unit